# Relaxed crystal structures (computed, from a machine-learned potential, ±0.05 eV per atom)

GdMoO5
Space group P2_1/c (No. 14), 28 atoms in the conventional cell
Cell: a = 5.317 Å, b = 12.492 Å, c = 6.894 Å, β = 117.37 °
Gd ×4 at 0.8440 0.0618 0.2174; neighbours 8 O at 2.29–2.42 Å
Mo ×4 at 0.5900 0.3660 0.1506; neighbours 5 O at 1.72–2.62 Å
O ×4 at 0.0397 0.4432 0.4838; neighbours 1 O at 1.53 Å, 2 Gd at 2.29 Å, 1 Mo at 2.62 Å
O ×4 at 0.5176 0.9231 0.1576; neighbours 1 Mo at 1.81 Å, 2 Gd at 2.35–2.42 Å
O ×4 at 0.7889 0.4446 0.0416; neighbours 1 Mo at 1.84 Å, 2 Gd at 2.39 Å
O ×4 at 0.7426 0.2415 0.2456; neighbours 1 Mo at 1.74 Å, 1 Gd at 2.34 Å
O ×4 at 0.7228 0.6618 0.0794; neighbours 1 Mo at 1.72 Å, 1 Gd at 2.42 Å
Volume 101.6 Å³ per formula unit, formation energy −17.92 eV per formula unit

Au3Cd
Space group I4/mmm (No. 139), 8 atoms in the conventional cell
Cell: a = 4.087 Å, c = 8.255 Å
Cd ×2 at 0.5000 0.5000 0.5000; neighbours 12 Au at 2.89 Å
Au ×4 at 0.0000 0.5000 0.2500; neighbours 8 Au at 2.89 Å, 4 Cd at 2.90 Å
Au ×2 at 0.0000 0.0000 0.5000; neighbours 4 Cd at 2.89 Å, 8 Au at 2.90 Å
Volume 68.9 Å³ per formula unit, formation energy −0.60 eV per formula unit


# Relaxed crystal structures (±3 kJ/mol per atom)

### LiVO3
Space group R-3 (No. 148), 30 atoms in the conventional cell
Cell: a = 4.875 Å, c = 13.940 Å
Li ×6 at 0.0000 0.0000 0.8554; neighbours 6 O at 2.03–2.18 Å
V ×6 at 0.6667 0.3333 0.6930; neighbours 6 O at 1.72–2.10 Å
O ×18 at 0.9681 0.6718 0.7436; neighbours 2 V at 1.72–2.10 Å, 2 Li at 2.03–2.18 Å
Volume 47.8 Å³ per formula unit, formation energy -1173 kJ/mol

### MgCo2Fe4O8
Space group P1 (No. 1), 15 atoms in the conventional cell
Cell: a = 5.858 Å, b = 5.879 Å, c = 5.957 Å, α = 94.78 °, β = 112.38 °, γ = 119.76 °
Mg ×1 at 0.7512 0.8757 0.6255; neighbours 6 O at 2.03–2.16 Å
Fe ×1 at 0.0114 0.0691 0.1084; neighbours 5 O at 1.89–2.45 Å
Fe ×1 at 0.4866 0.6804 0.1425; neighbours 5 O at 1.89–2.46 Å
Fe ×1 at 0.2500 0.8744 0.6238; neighbours 6 O at 1.94–2.09 Å
Fe ×1 at 0.2509 0.3756 0.6254; neighbours 6 O at 1.99–2.05 Å
Co ×1 at 0.7459 0.3724 0.1240; neighbours 6 O at 1.99–2.42 Å
Co ×1 at 0.7505 0.3756 0.6255; neighbours 6 O at 1.97–2.22 Å
O ×1 at 0.2853 0.6195 0.3968; neighbours 3 Fe at 2.05–2.20 Å, 1 Mg at 2.08 Å, 1 Co at 2.42 Å
O ×1 at 0.7884 0.6324 0.3984; neighbours 2 Co at 1.99–2.10 Å, 2 Fe at 2.01–2.06 Å, 1 Mg at 2.03 Å
O ×1 at 0.1936 0.6181 0.8169; neighbours 3 Fe at 1.89–1.99 Å, 1 Co at 1.97 Å
O ×1 at 0.7965 0.1190 0.3740; neighbours 3 Fe at 2.05–2.45 Å, 1 Mg at 2.16 Å, 2 Co at 2.22–2.23 Å
O ×1 at 0.7040 0.6312 0.8756; neighbours 3 Fe at 2.04–2.46 Å, 1 Mg at 2.15 Å, 2 Co at 2.21–2.24 Å
O ×1 at 0.3071 0.1324 0.4328; neighbours 3 Fe at 1.89–1.99 Å, 1 Co at 1.97 Å
O ×1 at 0.7119 0.1179 0.8513; neighbours 2 Co at 1.99–2.09 Å, 2 Fe at 2.01–2.06 Å, 1 Mg at 2.03 Å
O ×1 at 0.2167 0.1314 0.8541; neighbours 3 Fe at 2.05–2.22 Å, 1 Mg at 2.08 Å, 1 Co at 2.38 Å
Volume 154.9 Å³ per formula unit, formation energy -2264 kJ/mol

### PbGeS6O21
Space group P-1 (No. 2), 58 atoms in the conventional cell
Cell: a = 8.993 Å, b = 9.282 Å, c = 10.524 Å, α = 89.71 °, β = 87.07 °, γ = 62.03 °
Ge ×2 at 0.0224 0.9899 0.2517; neighbours 6 O at 1.85–1.88 Å
Pb ×2 at 0.3273 0.3777 0.3766; neighbours 9 O at 2.54–2.93 Å
S ×2 at 0.8048 0.3544 0.3207; neighbours 4 O at 1.42–1.60 Å
S ×2 at 0.3657 0.7757 0.3481; neighbours 4 O at 1.41–1.60 Å
S ×2 at 0.3036 0.6668 0.1179; neighbours 4 O at 1.40–1.64 Å
S ×2 at 0.0754 0.2607 0.1334; neighbours 4 O at 1.40–1.64 Å
S ×2 at 0.9008 0.7626 0.3768; neighbours 4 O at 1.42–1.60 Å
S ×2 at 0.6847 0.0009 0.2102; neighbours 4 O at 1.40–1.63 Å
O ×2 at 0.0826 0.0947 0.1247; neighbours 1 S at 1.51 Å, 1 Ge at 1.85 Å
O ×2 at 0.9185 0.1800 0.3528; neighbours 1 S at 1.50 Å, 1 Ge at 1.87 Å
O ×2 at 0.2170 0.9416 0.3378; neighbours 1 S at 1.50 Å, 1 Ge at 1.87 Å
O ×2 at 0.4199 0.7192 0.2022; neighbours 2 S at 1.60–1.64 Å
O ×2 at 0.7862 0.8125 0.2566; neighbours 2 S at 1.60–1.63 Å
O ×2 at 0.8790 0.3745 0.1837; neighbours 2 S at 1.60–1.64 Å
O ×2 at 0.8279 0.0357 0.1689; neighbours 1 S at 1.51 Å, 1 Ge at 1.86 Å
O ×2 at 0.9569 0.8909 0.3834; neighbours 1 S at 1.50 Å, 1 Ge at 1.88 Å
O ×2 at 0.3174 0.6639 0.4076; neighbours 1 S at 1.43 Å, 1 Pb at 2.64 Å
O ×2 at 0.1277 0.7965 0.1560; neighbours 1 S at 1.50 Å, 1 Ge at 1.86 Å
O ×2 at 0.1782 0.2646 0.2309; neighbours 1 S at 1.43 Å, 1 Pb at 2.61 Å
O ×2 at 0.3254 0.5133 0.1626; neighbours 1 S at 1.43 Å, 1 Pb at 2.57 Å
O ×2 at 0.7996 0.7769 0.4890; neighbours 1 S at 1.42 Å, 1 Pb at 2.59 Å
O ×2 at 0.8280 0.4582 0.4078; neighbours 1 S at 1.42 Å, 1 Pb at 2.67 Å
O ×2 at 0.3532 0.6794 0.9915; neighbours 1 S at 1.40 Å
O ×2 at 0.0850 0.3183 0.0115; neighbours 1 S at 1.40 Å
O ×2 at 0.5933 0.0956 0.3212; neighbours 1 S at 1.43 Å, 1 Pb at 2.63 Å
O ×2 at 0.5984 0.9929 0.1055; neighbours 1 S at 1.40 Å
O ×2 at 0.5029 0.7889 0.3963; neighbours 1 S at 1.41 Å, 1 Pb at 2.93 Å
O ×2 at 0.0331 0.6056 0.3402; neighbours 1 S at 1.42 Å, 1 Pb at 2.54 Å
O ×2 at 0.6375 0.3865 0.3006; neighbours 1 S at 1.42 Å, 1 Pb at 2.90 Å
Volume 387.3 Å³ per formula unit, formation energy -4019 kJ/mol

### Sr6Ta2O11
Space group P-1 (No. 2), 38 atoms in the conventional cell
Cell: a = 8.145 Å, b = 8.498 Å, c = 8.669 Å, α = 89.64 °, β = 87.74 °, γ = 89.83 °
Sr ×2 at 0.0367 0.9724 0.7866; neighbours 8 O at 2.45–3.34 Å
Sr ×2 at 0.2308 0.7514 0.0819; neighbours 6 O at 2.36–2.61 Å
Sr ×2 at 0.2501 0.2073 0.4864; neighbours 6 O at 2.46–2.73 Å
Sr ×2 at 0.9871 0.4768 0.2243; neighbours 8 O at 2.41–3.26 Å
Sr ×2 at 0.5115 0.4998 0.7493; neighbours 7 O at 2.45–3.24 Å
Sr ×2 at 0.5024 0.9628 0.8074; neighbours 7 O at 2.41–3.07 Å
Ta ×2 at 0.7489 0.2197 0.5201; neighbours 5 O at 1.90–1.97 Å
Ta ×2 at 0.7496 0.7379 0.0277; neighbours 6 O at 1.97–2.05 Å
O ×2 at 0.9829 0.7417 0.9511; neighbours 1 Ta at 1.99 Å, 5 Sr at 2.36–3.34 Å
O ×2 at 0.2496 0.0206 0.9808; neighbours 1 Ta at 2.05 Å, 5 Sr at 2.45–3.02 Å
O ×2 at 0.1613 0.2627 0.7576; neighbours 1 Ta at 2.02 Å, 3 Sr at 2.48–2.68 Å
O ×2 at 0.4812 0.2373 0.8977; neighbours 1 Ta at 1.97 Å, 4 Sr at 2.36–3.07 Å
O ×2 at 0.2205 0.6118 0.3290; neighbours 1 Ta at 1.97 Å, 3 Sr at 2.43–2.45 Å
O ×2 at 0.7672 0.0645 0.6779; neighbours 1 Ta at 1.90 Å, 4 Sr at 2.54–2.73 Å
O ×2 at 0.4585 0.6868 0.5262; neighbours 1 Ta at 1.92 Å, 3 Sr at 2.54–2.88 Å
O ×2 at 0.7360 0.5044 0.0496; neighbours 1 Ta at 2.00 Å, 5 Sr at 2.47–3.24 Å
O ×2 at 0.6848 0.7268 0.8080; neighbours 1 Ta at 2.00 Å, 4 Sr at 2.46–3.18 Å
O ×2 at 0.7089 0.0448 0.3788; neighbours 1 Ta at 1.97 Å, 3 Sr at 2.41–2.48 Å
O ×2 at 0.0484 0.7397 0.5902; neighbours 1 Ta at 1.91 Å, 3 Sr at 2.45–2.62 Å
Volume 299.8 Å³ per formula unit, formation energy -5916 kJ/mol

### MgGaWS4
Space group Imm2 (No. 44), 28 atoms in the conventional cell
Cell: a = 6.815 Å, b = 7.302 Å, c = 10.691 Å
Mg ×2 at 0.5000 0.0000 0.3873; neighbours 4 S at 2.38–2.43 Å
Mg ×2 at 0.0000 0.0000 0.1409; neighbours 4 S at 2.43 Å
Ga ×4 at 0.0000 0.7399 0.4889; neighbours 6 S at 2.41–2.55 Å
W ×4 at 0.7012 0.5000 0.2517; neighbours 6 S at 2.38–2.59 Å, 1 W at 2.74 Å
S ×4 at 0.5000 0.7631 0.2271; neighbours 2 W at 2.38 Å, 1 Mg at 2.43 Å, 1 Ga at 2.55 Å
S ×4 at 0.2509 0.5000 0.4780; neighbours 1 Mg at 2.43 Å, 1 W at 2.44 Å, 2 Ga at 2.45 Å
S ×4 at 0.0000 0.7185 0.2638; neighbours 1 Ga at 2.41 Å, 1 Mg at 2.44 Å, 2 W at 2.59 Å
S ×4 at 0.7274 0.5000 0.0265; neighbours 1 Mg at 2.38 Å, 1 W at 2.41 Å, 2 Ga at 2.48 Å
Volume 133.0 Å³ per formula unit, formation energy -602 kJ/mol

### Na3Pb2S3ClO12
Space group P2_1/m (No. 11), 42 atoms in the conventional cell
Cell: a = 9.703 Å, b = 7.005 Å, c = 9.811 Å, β = 119.52 °
Na ×2 at 0.2357 0.2500 0.4819; neighbours 5 O at 2.28–2.61 Å, 2 Cl at 3.04 Å
Na ×4 at 0.1590 0.0082 0.8196; neighbours 9 O at 2.46–2.95 Å
Pb ×2 at 0.5072 0.2500 0.2583; neighbours 5 O at 2.42–2.55 Å, 2 Cl at 2.98 Å
Pb ×2 at 0.2463 0.7500 0.2458; neighbours 6 O at 2.41–2.94 Å, 2 Cl at 3.05 Å
S ×2 at 0.4659 0.7500 0.0803; neighbours 4 O at 1.46–1.48 Å
S ×2 at 0.1235 0.7500 0.5353; neighbours 4 O at 1.46–1.49 Å
S ×2 at 0.0800 0.2500 0.1116; neighbours 4 O at 1.46–1.49 Å
Cl ×2 at 0.5000 0.0000 0.5000; neighbours 4 Pb at 2.98–3.05 Å, 2 Na at 3.04 Å
O ×2 at 0.3651 0.2500 0.8662; neighbours 1 S at 1.46 Å, 2 Na at 2.49 Å
O ×4 at 0.2296 0.5800 0.5855; neighbours 1 S at 1.49 Å, 1 Pb at 2.54 Å, 2 Na at 2.54–2.77 Å
O ×2 at 0.3719 0.7500 0.9065; neighbours 1 S at 1.48 Å, 1 Pb at 2.42 Å, 2 Na at 2.56 Å
O ×4 at 0.4176 0.5810 0.1377; neighbours 1 S at 1.48 Å, 2 Pb at 2.55–2.65 Å, 1 Na at 2.95 Å
O ×2 at 0.0313 0.7500 0.6169; neighbours 1 S at 1.46 Å, 3 Na at 2.28–2.52 Å
O ×2 at 0.9790 0.2500 0.6358; neighbours 1 S at 1.47 Å, 2 Na at 2.46 Å, 1 Pb at 2.94 Å
O ×2 at 0.1278 0.2500 0.9915; neighbours 1 S at 1.46 Å, 2 Na at 2.51 Å
O ×2 at 0.0961 0.7500 0.9635; neighbours 1 S at 1.49 Å, 1 Pb at 2.41 Å, 2 Na at 2.55 Å
O ×4 at 0.1398 0.0807 0.2135; neighbours 1 S at 1.47 Å, 1 Pb at 2.49 Å, 2 Na at 2.61–2.82 Å
Volume 290.2 Å³ per formula unit, formation energy -3681 kJ/mol